# Relaxed crystal structures (calculated, ±0.05 eV/atom)

Ga3TaP2S4O24
Space group P1 (No. 1), 102 atoms in the conventional cell
Cell: a = 8.291 Å, b = 8.302 Å, c = 21.438 Å, α = 90.00 °, β = 89.90 °, γ = 60.21 °
Ta: neighbours 6 O at 1.86–2.04 Å
Ga: neighbours 6 O at 1.85–2.06 Å
P: neighbours 4 O at 1.48–1.60 Å
S: neighbours 4 O at 1.45–1.52 Å
O: neighbours 0 to 1 S at 1.45–1.52 Å, 0 to 1 Ga at 1.85–2.06 Å, 0 to 1 P at 1.48–1.60 Å, 0 to 1 Ta at 1.86–2.04 Å
Volume 426.9 Å³ per formula unit, formation energy -2.048 eV/atom

BaSr7Co2Fe6O20
Space group P1 (No. 1), 144 atoms in the conventional cell
Cell: a = 10.945 Å, b = 11.272 Å, c = 17.639 Å, α = 108.48 °, β = 107.96 °, γ = 90.02 °
Ba: neighbours 9 to 10 O at 2.59–3.64 Å
Sr: neighbours 9 O at 2.41–3.32 Å
Fe: neighbours 4 to 6 O at 1.82–2.56 Å
Co: neighbours 5 to 6 O at 1.84–2.45 Å
O: neighbours 0 to 2 Fe at 1.82–2.56 Å, 1 to 4 Sr at 2.41–3.32 Å, 0 to 2 Co at 1.84–2.45 Å, 0 to 3 Ba at 2.59–3.64 Å
Volume 488.0 Å³ per formula unit, formation energy -2.341 eV/atom

KCo2In9
Space group P6/mmm (No. 191), 12 atoms in the conventional cell
Cell: a = 8.694 Å, c = 4.199 Å
K ×1 at 0.0000 0.0000 0.0000
In ×6 at 0.7917 0.5835 0.5000
In ×3 at 0.5000 0.5000 0.0000
Co ×2 at 0.6667 0.3333 0.0000
Volume 274.9 Å³ per formula unit, formation energy -0.126 eV/atom

Er12Fe2In3
Space group I4/mmm (No. 139), 34 atoms in the conventional cell
Cell: a = 9.492 Å, c = 9.722 Å
Er ×8 at 0.8018 0.8018 0.5000
Er ×16 at 0.5000 0.7489 0.7114
In ×2 at 0.5000 0.5000 0.5000
In ×4 at 0.5000 0.0000 0.5000
Fe ×4 at 0.5000 0.5000 0.8858
Volume 438.0 Å³ per formula unit, formation energy -0.262 eV/atom

Na2HoCPO7
Space group P2_1/m (No. 11), 24 atoms in the conventional cell
Cell: a = 4.994 Å, b = 6.917 Å, c = 9.334 Å, β = 90.75 °
Na ×4 at 0.7646 0.4880 0.7930
Ho ×2 at 0.2275 0.7500 0.6248
P ×2 at 0.3039 0.2500 0.5879
C ×2 at 0.2659 0.7500 0.9155
O ×2 at 0.7070 0.2500 0.9516
O ×2 at 0.0349 0.7500 0.8501
O ×2 at 0.4704 0.7500 0.8293
O ×4 at 0.1844 0.0683 0.6542
O ×2 at 0.7550 0.7500 0.5765
O ×2 at 0.6118 0.2500 0.6041
Volume 161.2 Å³ per formula unit, formation energy -2.642 eV/atom

NaCo8O16
Space group P-1 (No. 2), 50 atoms in the conventional cell
Cell: a = 6.531 Å, b = 7.134 Å, c = 11.016 Å, α = 103.76 °, β = 93.94 °, γ = 91.13 °
Na ×2 at 0.3498 0.7632 0.0686
Co ×2 at 0.0130 0.6491 0.8204
Co ×2 at 0.2082 0.2461 0.6360
Co ×2 at 0.2782 0.8605 0.6823
Co ×1 at 0.5000 0.5000 0.5000
Co ×2 at 0.5878 0.6286 0.8116
Co ×2 at 0.7217 0.2814 0.6370
Co ×2 at 0.7590 0.8409 0.6507
Co ×1 at 0.0000 0.5000 0.5000
Co ×2 at 0.8805 0.7947 0.1155
O ×2 at 0.5223 0.7916 0.3122
O ×2 at 0.7480 0.1710 0.1546
O ×2 at 0.0404 0.6922 0.6520
O ×2 at 0.6008 0.5096 0.1203
O ×2 at 0.2008 0.4369 0.8074
O ×2 at 0.5174 0.0335 0.7322
O ×2 at 0.7601 0.9902 0.0615
O ×2 at 0.5210 0.3298 0.3461
O ×2 at 0.0416 0.6736 0.4090
O ×2 at 0.6710 0.1042 0.4800
O ×2 at 0.2096 0.1893 0.1774
O ×2 at 0.2603 0.3895 0.5134
O ×2 at 0.8921 0.9292 0.2800
O ×2 at 0.0012 0.6732 0.9882
O ×2 at 0.2082 0.5505 0.2060
O ×2 at 0.1988 0.0453 0.4943
Volume 248.5 Å³ per formula unit, formation energy -0.834 eV/atom